# Relaxed crystal structures (calculated, from a machine-learned potential, ±3 kJ/mol per atom)

### KNdTi4O12
Space group Amm2 (No. 38), 36 atoms in the conventional cell
Cell: a = 7.776 Å, b = 7.855 Å, c = 7.524 Å
K ×2 at 0.5000 0.0000 0.9890; neighbours 12 O at 2.72–2.98 Å
Nd ×2 at 0.0000 0.0000 0.5114; neighbours 12 O at 2.54–2.89 Å
Ti ×8 at 0.2625 0.2331 0.2540; neighbours 6 O at 1.85–2.10 Å
O ×8 at 0.2206 0.7586 0.4995; neighbours 2 Ti at 1.88–1.95 Å, 1 Nd at 2.56 Å, 1 K at 2.98 Å
O ×4 at 0.2230 0.0000 0.2535; neighbours 2 Ti at 1.86 Å, 1 Nd at 2.60 Å, 1 K at 2.93 Å
O ×4 at 0.2423 0.0000 0.7411; neighbours 2 Ti at 2.10 Å, 1 Nd at 2.56 Å, 1 K at 2.74 Å
O ×4 at 0.5000 0.2426 0.2478; neighbours 2 Ti at 1.85 Å, 2 K at 2.72 Å
O ×4 at 0.0000 0.7685 0.7479; neighbours 2 Ti at 2.06 Å, 2 Nd at 2.54–2.89 Å
Volume 229.8 Å³ per formula unit, formation energy -4538 kJ/mol

### Li7Mn5O12
Space group P-1 (No. 2), 48 atoms in the conventional cell
Cell: a = 5.167 Å, b = 5.904 Å, c = 14.757 Å, α = 97.62 °, β = 94.21 °, γ = 110.64 °
Li ×2 at 0.7691 0.9924 0.2567; neighbours 5 O at 2.00–2.17 Å
Li ×2 at 0.7541 0.5004 0.2523; neighbours 6 O at 1.97–2.19 Å
Li ×1 at 0.0000 0.5000 0.0000; neighbours 6 O at 2.00–2.18 Å
Li ×1 at 0.5000 0.5000 0.5000; neighbours 6 O at 2.01–2.19 Å
Li ×2 at 0.5864 0.1763 0.0810; neighbours 6 O at 2.04–2.12 Å
Li ×2 at 0.0859 0.1767 0.5776; neighbours 6 O at 2.03–2.20 Å
Li ×2 at 0.5686 0.6674 0.0791; neighbours 6 O at 2.04–2.47 Å
Li ×2 at 0.1045 0.6432 0.5813; neighbours 5 O at 1.98–2.18 Å
Mn ×1 at 0.5000 0.0000 0.5000; neighbours 6 O at 1.91 Å, 2 Mn at 2.79 Å
Mn ×1 at 0.0000 0.0000 0.0000; neighbours 6 O at 1.91–1.93 Å, 2 Mn at 2.81 Å
Mn ×2 at 0.3362 0.1719 0.3362; neighbours 6 O at 1.86–2.23 Å
Mn ×2 at 0.8391 0.1650 0.8352; neighbours 6 O at 1.90–2.23 Å
Mn ×2 at 0.3413 0.6616 0.3360; neighbours 6 O at 1.90–2.26 Å, 1 Mn at 2.79 Å
Mn ×2 at 0.8394 0.6588 0.8352; neighbours 6 O at 1.88–1.98 Å, 1 Mn at 2.81 Å
O ×2 at 0.2769 0.3198 0.0450; neighbours 2 Mn at 1.91 Å, 4 Li at 2.04–2.18 Å
O ×2 at 0.7775 0.3184 0.5455; neighbours 2 Mn at 1.90–1.91 Å, 4 Li at 2.03–2.19 Å
O ×2 at 0.4086 0.1742 0.2059; neighbours 3 Mn at 1.94–1.99 Å, 2 Li at 2.10–2.12 Å
O ×2 at 0.9416 0.1499 0.7139; neighbours 3 Mn at 1.90–2.26 Å, 3 Li at 2.00–2.20 Å
O ×2 at 0.6175 0.9835 0.3799; neighbours 3 Mn at 1.92–2.23 Å, 3 Li at 2.03–2.16 Å
O ×2 at 0.1206 0.9788 0.8812; neighbours 3 Mn at 1.91–2.23 Å, 3 Li at 2.10–2.17 Å
O ×2 at 0.2541 0.8523 0.0433; neighbours 2 Mn at 1.90–1.93 Å, 4 Li at 2.01–2.32 Å
O ×2 at 0.7536 0.8550 0.5426; neighbours 2 Mn at 1.89–1.91 Å, 3 Li at 2.02 Å
O ×2 at 0.4444 0.6524 0.2092; neighbours 3 Mn at 1.90–2.21 Å, 3 Li at 2.07–2.19 Å
O ×2 at 0.9490 0.6533 0.7145; neighbours 3 Mn at 1.91–2.22 Å, 3 Li at 2.05–2.18 Å
O ×2 at 0.6113 0.4817 0.3723; neighbours 2 Mn at 1.86–2.11 Å, 4 Li at 1.97–2.07 Å
O ×2 at 0.0831 0.5022 0.8695; neighbours 2 Mn at 1.88–1.92 Å, 4 Li at 2.00–2.47 Å
Volume 207.1 Å³ per formula unit, formation energy -5038 kJ/mol

### V3O5F
Space group Pm (No. 6), 18 atoms in the conventional cell
Cell: a = 4.489 Å, b = 9.024 Å, c = 4.497 Å, β = 90.64 °
V ×2 at 0.9857 0.8181 0.7419; neighbours 5 O at 1.79–2.07 Å, 1 F at 2.10 Å
V ×1 at 0.0301 0.5000 0.7832; neighbours 5 O at 1.70–1.95 Å, 1 F at 2.11 Å
V ×2 at 0.4873 0.6782 0.2446; neighbours 5 O at 1.90–2.02 Å, 1 F at 2.07 Å
V ×1 at 0.5291 0.0000 0.2106; neighbours 5 O at 1.70–1.97 Å, 1 F at 2.13 Å
O ×2 at 0.8017 0.6650 0.9457; neighbours 3 V at 1.86–1.96 Å
O ×1 at 0.8033 0.0000 0.9530; neighbours 3 V at 1.70–2.07 Å
O ×2 at 0.2946 0.8398 0.0498; neighbours 3 V at 1.90–1.96 Å
O ×1 at 0.2981 0.5000 0.0547; neighbours 3 V at 1.70–2.00 Å
O ×2 at 0.7053 0.8430 0.4593; neighbours 3 V at 1.79–2.02 Å
O ×2 at 0.1938 0.6637 0.5578; neighbours 3 V at 1.88–1.94 Å
F ×1 at 0.6963 0.5000 0.4478; neighbours 3 V at 2.07–2.11 Å
F ×1 at 0.2059 0.0000 0.5527; neighbours 3 V at 2.10–2.13 Å
Volume 91.1 Å³ per formula unit, formation energy -2273 kJ/mol

### SrSc2O4
Space group Pnma (No. 62), 28 atoms in the conventional cell
Cell: a = 9.659 Å, b = 3.175 Å, c = 11.264 Å
Sr ×4 at 0.2447 0.2500 0.1536; neighbours 8 O at 2.51–2.69 Å
Sc ×4 at 0.0692 0.2500 0.3896; neighbours 6 O at 2.08–2.15 Å
Sc ×4 at 0.0790 0.2500 0.8941; neighbours 6 O at 2.09–2.16 Å
O ×4 at 0.0214 0.7500 0.7834; neighbours 3 Sc at 2.09–2.14 Å, 2 Sr at 2.67–2.69 Å
O ×4 at 0.0748 0.2500 0.5740; neighbours 3 Sc at 2.08–2.15 Å, 2 Sr at 2.52 Å
O ×4 at 0.1170 0.7500 0.0203; neighbours 3 Sc at 2.12–2.16 Å, 2 Sr at 2.51 Å
O ×4 at 0.2076 0.7500 0.3400; neighbours 3 Sc at 2.15 Å, 2 Sr at 2.66 Å
Volume 86.4 Å³ per formula unit, formation energy -2547 kJ/mol